## Polymorphs of RbMg14Sb (computed, machine-learned potential, ±10 kJ/mol)

a) P-6m2, 397.6 Å³ per formula unit, relative energy 51.7 kJ/mol; a = 6.565 Å, c = 10.654 Å
   Rb: 12 Mg at 3.28–3.45 Å
   Mg: 10 to 12 Mg at 3.13–3.40 Å, 0 to 2 Rb at 3.28–3.45 Å, 0 to 2 Sb at 3.16–3.28 Å
   Sb: 12 Mg at 3.16–3.28 Å

b) Amm2, 395.3 Å³ per formula unit, relative energy 0.0 kJ/mol; a = 10.472 Å, b = 6.512 Å, c = 11.593 Å
   Rb: 2 Sb at 3.27 Å, 14 Mg at 3.32–4.48 Å
   Mg: 8 to 12 Mg at 3.11–3.44 Å, 0 to 1 Sb at 3.01–3.29 Å, 0 to 2 Rb at 3.32–4.48 Å
   Sb: 8 Mg at 3.01–3.29 Å, 2 Rb at 3.27 Å

## Polymorphs of Rb2Ba8MgSb6O2 (±7 meV/atom)

a) P1, 684.8 Å³ per formula unit, energy above the lowest 9 meV/atom
   Rb: 5 to 6 Sb at 3.34–4.21 Å, 8 Ba at 3.73–5.08 Å, 0 to 1 Mg at 3.06 Å
   Ba: 1 O at 2.45–2.60 Å, 4 to 5 Sb at 3.41–4.04 Å, 2 Rb at 3.73–5.08 Å, 0 to 1 Mg at 3.20–4.34 Å
   Mg: 3 Sb at 2.75–2.95 Å, 1 Rb at 3.06 Å, 4 Ba at 3.20–4.34 Å
   Sb: 0 to 1 Mg at 2.75–2.95 Å, 6 to 7 Ba at 3.41–4.04 Å, 1 to 2 Rb at 3.34–4.21 Å, 0 to 1 Sb at 2.91 Å
   O: 4 Ba at 2.45–2.60 Å
b) Fmm2, 696.0 Å³ per formula unit, energy above the lowest 47 meV/atom
   Rb: 6 Sb at 3.40–4.14 Å, 1 Mg at 3.43 Å, 8 Ba at 4.17–4.70 Å
   Ba: 1 O at 2.42–2.59 Å, 5 Sb at 3.50–4.23 Å, 2 Rb at 4.17–4.70 Å, 0 to 1 Mg at 3.12 Å
   Mg: 3 Sb at 2.60–2.72 Å, 2 Ba at 3.12 Å, 2 Rb at 3.43 Å
   Sb: 0 to 1 Mg at 2.60–2.72 Å, 0 to 1 Sb at 2.96 Å, 6 to 8 Ba at 3.50–4.23 Å, 2 Rb at 3.40–4.14 Å
   O: 4 Ba at 2.42–2.59 Å
c) P1, 687.0 Å³ per formula unit, energy above the lowest 0 meV/atom
   Rb: 6 Sb at 3.35–4.10 Å, 8 Ba at 3.71–5.10 Å, 0 to 1 Mg at 3.59 Å
   Ba: 1 O at 2.48–3.44 Å, 4 to 5 Sb at 3.28–4.32 Å, 2 Rb at 3.71–5.10 Å
   Mg: 1 O at 1.95 Å, 2 Sb at 2.75–2.80 Å, 1 Rb at 3.59 Å
   Sb: 0 to 1 Sb at 2.90 Å, 6 to 8 Ba at 3.28–4.32 Å, 2 Rb at 3.35–4.10 Å, 0 to 1 Mg at 2.75–2.80 Å
   O: 0 to 1 Mg at 1.95 Å, 4 Ba at 2.48–3.44 Å

## Polymorphs of Rb2Sb4S7

a) P-1, 386.8 Å³ per formula unit, relative energy 5 meV/atom
   Rb: 6 to 7 S at 3.18–3.80 Å
   Sb: 3 to 4 S at 2.42–2.78 Å
   S: 2 Sb at 2.42–2.78 Å, 1 to 3 Rb at 3.18–3.80 Å

b) P2_1/c, 358.7 Å³ per formula unit, relative energy 0 meV/atom
   Rb: 10 S at 3.28–4.24 Å
   Sb: 4 S at 2.41–2.81 Å
   S: 2 to 4 Sb at 2.41–2.81 Å, 2 to 3 Rb at 3.28–4.24 Å

## Crystal structure (±0.7 kcal/mol per atom)

### Rb2Sb4O11
Space group C2/m (No. 12), 68 atoms in the conventional cell
Cell: a = 19.415 Å, b = 7.547 Å, c = 7.187 Å, β = 95.08 °
Rb ×4 at 0.9917 0.5000 0.7451; neighbours 9 O at 2.99–3.33 Å
Rb ×4 at 0.7351 0.0000 0.0057; neighbours 10 O at 2.92–3.44 Å
Sb ×4 at 0.5718 0.5000 0.0980; neighbours 6 O at 1.94–2.08 Å
Sb ×8 at 0.8256 0.2572 0.5643; neighbours 6 O at 1.92–2.02 Å
Sb ×4 at 0.5757 0.5000 0.6172; neighbours 6 O at 1.90–2.12 Å
O ×8 at 0.7361 0.7871 0.6664; neighbours 2 Sb at 1.97 Å, 2 Rb at 2.92–3.21 Å
O ×4 at 0.8826 0.0000 0.1328; neighbours 2 Sb at 1.90–1.95 Å, 1 Rb at 2.93 Å
O ×8 at 0.5882 0.7541 0.5690; neighbours 2 Sb at 1.97–2.00 Å, 2 Rb at 3.00–3.21 Å
O ×4 at 0.6665 0.5000 0.5078; neighbours 3 Sb at 1.99–2.02 Å
O ×4 at 0.6608 0.0000 0.3591; neighbours 2 Sb at 1.92 Å, 2 Rb at 2.99–3.03 Å
O ×8 at 0.8711 0.1971 0.8099; neighbours 2 Sb at 1.94–1.96 Å, 3 Rb at 3.33–3.44 Å
O ×4 at 0.0000 0.8293 0.0000; neighbours 2 Sb at 1.98 Å, 2 Rb at 3.08 Å
O ×4 at 0.5234 0.5000 0.3450; neighbours 3 Sb at 1.97–2.12 Å
Volume 262.2 Å³ per formula unit, formation energy -693 kcal/mol

## Reaction energies between solids at 0 K

Rb2Se + 3 Sb2Se3 → 2 RbSb3Se5   -1.23 ± 0.5 eV
RbF + 3 ScF3 → RbSc3F10   -0.76 ± 0.1 eV
EuS + CaS → CaEuS2   0.05 ± 0.09 eV
3 CsCl + 2 SbCl3 → Cs3Sb2Cl9   -0.99 ± 0.1 eV

## RbLSe2, L = La, Ce, Pr, Nd, Sm, Gd, Tb, Ho, Er and Lu, space group R-3m (No. 166) (±0.03 eV per atom)

RbLaSe2: a 4.416 Å; c 23.580 Å; volume per formula unit 132.7 Å³; formation energy from the elements -8.21 eV per formula unit. RbCeSe2: a 4.370 Å; c 23.574 Å; volume per formula unit 130.0 Å³; formation energy from the elements -8.12 eV per formula unit. RbPrSe2: a 4.336 Å; c 23.574 Å; volume per formula unit 128.0 Å³; formation energy from the elements -8.02 eV per formula unit. RbNdSe2: a 4.313 Å; c 23.569 Å; volume per formula unit 126.6 Å³; formation energy from the elements -8.03 eV per formula unit. RbSmSe2: a 4.275 Å; c 23.546 Å; volume per formula unit 124.2 Å³; formation energy from the elements -7.99 eV per formula unit. RbGdSe2: a 4.223 Å; c 23.603 Å; volume per formula unit 121.5 Å³; formation energy from the elements -7.97 eV per formula unit. RbTbSe2: a 4.208 Å; c 23.583 Å; volume per formula unit 120.6 Å³; formation energy from the elements -8.01 eV per formula unit. RbHoSe2: a 4.196 Å; c 23.477 Å; volume per formula unit 119.3 Å³; formation energy from the elements -8.08 eV per formula unit. RbErSe2: a 4.182 Å; c 23.466 Å; volume per formula unit 118.5 Å³; formation energy from the elements -8.10 eV per formula unit. RbLuSe2: a 4.113 Å; c 23.536 Å; volume per formula unit 114.9 Å³; formation energy from the elements -7.95 eV per formula unit.

## Crystal structures

Rb2Sn2Se5
Space group C2/c (No. 15), 36 atoms in the conventional cell
Cell: a = 11.512 Å, b = 8.378 Å, c = 12.020 Å, β = 108.34 °
Rb ×8 at 0.2643 0.6733 0.6775; neighbours 9 Se at 3.36–3.97 Å
Sn ×8 at 0.0962 0.3506 0.4418; neighbours 5 Se at 2.52–2.80 Å
Se ×4 at 0.0000 0.1875 0.2500; neighbours 2 Sn at 2.61 Å, 4 Rb at 3.61–3.97 Å
Se ×8 at 0.0121 0.3627 0.6155; neighbours 2 Sn at 2.56–2.69 Å, 4 Rb at 3.36–3.95 Å
Se ×8 at 0.3105 0.4458 0.4646; neighbours 2 Sn at 2.52–2.80 Å, 3 Rb at 3.36–3.59 Å
Volume 275.1 Å³ per formula unit, formation energy -7.79 eV per formula unit

---

RbTi5Se8
Space group C2/m (No. 12), 28 atoms in the conventional cell
Cell: a = 18.795 Å, b = 3.588 Å, c = 9.098 Å, β = 104.18 °
Rb ×2 at 0.0000 0.5000 0.0000; neighbours 10 Se at 3.47–3.53 Å
Ti ×2 at 0.5000 0.5000 0.5000; neighbours 6 Se at 2.57–2.59 Å
Ti ×4 at 0.1542 0.5000 0.4974; neighbours 6 Se at 2.50–2.70 Å
Ti ×4 at 0.2076 0.5000 0.8471; neighbours 6 Se at 2.50–2.65 Å
Se ×4 at 0.0729 0.5000 0.6774; neighbours 4 Ti at 2.50–2.62 Å, 1 Rb at 3.53 Å
Se ×4 at 0.0873 0.0000 0.3197; neighbours 3 Ti at 2.53–2.59 Å, 2 Rb at 3.47 Å
Se ×4 at 0.1618 0.0000 0.0011; neighbours 3 Ti at 2.50–2.55 Å, 2 Rb at 3.53 Å
Se ×4 at 0.2421 0.0000 0.6623; neighbours 5 Ti at 2.64–2.70 Å
Volume 297.4 Å³ per formula unit, formation energy -19.40 eV per formula unit

## Reaction energies between solids at 0 K

3 Rb2Se + 2 ScI3 -> 6 RbI + Sc2Se3   −206 ± 12 kcal/mol
2 LiI + BaCl2 -> 2 LiCl + BaI2   −5 ± 1.2 kcal/mol
3 BaSe + 2 GaCl3 -> 3 BaCl2 + Ga2Se3   −125 ± 10 kcal/mol